Relaxed crystal structures (computed, ±0.05 eV/atom)

AuH9C3PClO3
Space group Pbca (No. 61), 144 atoms in the conventional cell
Cell: a = 6.188 Å, b = 14.488 Å, c = 17.125 Å
P ×8 at 0.6951 0.1235 0.8661
H ×8 at 0.2398 0.4726 0.4786
H ×8 at 0.4427 0.1718 0.1887
H ×8 at 0.3108 0.2544 0.2494
H ×8 at 0.4515 0.2159 0.4342
H ×8 at 0.3715 0.9448 0.5721
H ×8 at 0.5476 0.8140 0.0027
H ×8 at 0.6559 0.1836 0.3151
H ×8 at 0.5863 0.9599 0.9386
H ×8 at 0.7840 0.7146 0.5575
Au ×8 at 0.2109 0.0346 0.7385
C ×8 at 0.1087 0.7857 0.4427
C ×8 at 0.2451 0.5179 0.0413
C ×8 at 0.1914 0.7198 0.1929
Cl ×8 at 0.7798 0.0675 0.1576
O ×8 at 0.9539 0.3436 0.1222
O ×8 at 0.8392 0.2865 0.3693
O ×8 at 0.2741 0.0800 0.5545
Volume 191.9 Å³ per formula unit, formation energy -0.587 eV/atom

CaFeSiO5
Space group P-1 (No. 2), 16 atoms in the conventional cell
Cell: a = 5.411 Å, b = 5.430 Å, c = 6.739 Å, α = 106.35 °, β = 100.77 °, γ = 106.96 °
Ca ×2 at 0.8536 0.6819 0.7271
Fe ×1 at 0.5000 0.0000 0.5000
Fe ×1 at 0.5000 0.0000 0.0000
Si ×2 at 0.1922 0.3242 0.7592
O ×2 at 0.1861 0.1303 0.9023
O ×2 at 0.4236 0.3214 0.6323
O ×2 at 0.0909 0.7538 0.4230
O ×2 at 0.7507 0.3602 0.0848
O ×2 at 0.4409 0.0792 0.2602
Volume 86.9 Å³ per formula unit, formation energy -2.591 eV/atom

Ba3LaCl9
Space group P2_1/c (No. 14), 52 atoms in the conventional cell
Cell: a = 7.122 Å, b = 11.554 Å, c = 19.935 Å, β = 110.42 °
Ba ×4 at 0.6650 0.5624 0.9171
Ba ×4 at 0.2054 0.6445 0.4774
Ba ×4 at 0.8985 0.7674 0.6702
La ×4 at 0.5202 0.5562 0.3058
Cl ×4 at 0.1073 0.5657 0.6115
Cl ×4 at 0.6068 0.5593 0.5909
Cl ×4 at 0.7068 0.5072 0.2078
Cl ×4 at 0.1593 0.5018 0.1994
Cl ×4 at 0.5436 0.7268 0.7366
Cl ×4 at 0.2123 0.7882 0.8294
Cl ×4 at 0.5202 0.6520 0.0352
Cl ×4 at 0.0434 0.6436 0.0419
Cl ×4 at 0.7345 0.6765 0.4305
Volume 384.3 Å³ per formula unit, formation energy -2.874 eV/atom